Isostructural ZTe, Z = La, Ce, Nd, Gd, Tb, Dy, Tm, Yb and Lu, Fm-3m (No. 225) (calculated, from a machine-learned potential, ±0.03 eV/atom)

compound,a (Å),volume per formula unit (Å³),Z–Te distance (Å),formation energy (eV/atom)
LaTe,6.405,65.7,3.20,-1.778
CeTe,6.333,63.5,3.17,-1.711
NdTe,6.250,61.0,3.12,-1.692
GdTe,6.142,57.9,3.07,-1.563
TbTe,6.105,56.9,3.05,-1.559
DyTe,6.117,57.2,3.06,-1.574
TmTe,6.280,61.9,3.14,-1.590
YbTe,6.318,63.0,3.16,-1.843
LuTe,5.964,53.0,2.98,-1.286